# Crystal structures of MgPrS3 (calculated, ±7 meV/atom)

A) P-1, 123.2 Å³ per formula unit, relative energy 314 meV/atom
   Pr: 7 S at 2.74–3.07 Å
   Mg: 5 S at 2.44–2.60 Å
   S: 1 to 2 Mg at 2.44–2.60 Å, 2 to 3 Pr at 2.74–3.07 Å

B) P-1, 112.1 Å³ per formula unit, relative energy 192 meV/atom
   Pr: 8 S at 2.84–3.09 Å
   Mg: 5 S at 2.40–2.71 Å
   S: 1 to 2 Mg at 2.40–2.71 Å, 2 to 3 Pr at 2.84–3.09 Å, 0 to 1 S at 2.08 Å

C) P-1, 112.1 Å³ per formula unit, relative energy 0 meV/atom
   Pr: 7 S at 2.80–3.05 Å
   Mg: 5 S at 2.44–2.74 Å
   S: 1 to 3 Mg at 2.44–2.74 Å, 2 to 3 Pr at 2.80–3.05 Å, 0 to 1 S at 2.09 Å

D) P1, 111.3 Å³ per formula unit, relative energy 230 meV/atom
   Pr: 7 S at 2.62–3.15 Å
   Mg: 5 to 6 S at 2.43–2.85 Å
   S: 1 to 2 Mg at 2.43–2.85 Å, 2 to 3 Pr at 2.62–3.15 Å

---

# Crystal structures of MgPrSe3 (±3 kJ/mol)

a) P-1, 125.8 Å³ per formula unit, relative energy 83.5 kJ/mol; a = 5.884 Å, b = 7.225 Å, c = 7.341 Å, α = 62.0 °, β = 82.8 °, γ = 66.3 °
   Pr (0.782, 0.155, 0.193): 7 Se at 2.94–3.27 Å
   Mg (0.337, 0.332, 0.498): 6 Se at 2.68–2.73 Å
   Se (0.536, 0.604, 0.202): 2 Mg at 2.68–2.70 Å, 2 Pr at 2.99 Å
   Se (0.984, 0.693, 0.206): 2 Mg at 2.68 Å, 2 Pr at 2.98–3.02 Å
   Se (0.267, 0.077, 0.346): 2 Mg at 2.73 Å, 3 Pr at 2.94–3.27 Å
b) P-1, 128.6 Å³ per formula unit, relative energy 0.0 kJ/mol; a = 5.494 Å, b = 7.375 Å, c = 7.667 Å, α = 63.0 °, β = 74.2 °, γ = 69.7 °
   Pr (0.878, 0.390, 0.332): 7 Se at 2.92–3.17 Å
   Mg (0.673, 0.135, 0.035): 5 Se at 2.56–2.91 Å
   Se (0.318, 0.551, 0.298): 1 Mg at 2.56 Å, 3 Pr at 2.92–2.94 Å
   Se (0.163, 0.202, 0.039): 3 Mg at 2.60–2.91 Å, 2 Pr at 2.97–3.05 Å
   Se (0.287, 0.998, 0.591): 1 Se at 2.38 Å, 1 Mg at 2.62 Å, 2 Pr at 3.06–3.17 Å

---

# Crystal structures of MgPt2Ga (±0.6 kcal/mol)

A) Fm-3m, 58.9 Å³ per formula unit, relative energy 2.5 kcal/mol; a = 6.175 Å
   Mg (0.000, 0.500, 0.000): 8 Pt at 2.67 Å, 6 Ga at 3.09 Å
   Ga (0.000, 0.000, 0.000): 8 Pt at 2.67 Å, 6 Mg at 3.09 Å
   Pt (0.750, 0.250, 0.250): 4 Mg at 2.67 Å, 4 Ga at 2.67 Å, 6 Pt at 3.09 Å

B) Cmmm, 58.7 Å³ per formula unit, relative energy 0.0 kcal/mol; a = 5.745 Å, b = 7.096 Å, c = 2.879 Å
   Mg (0.500, 0.000, 0.000): 8 Pt at 2.70 Å, 2 Ga at 2.87 Å, 2 Mg at 2.88 Å
   Ga (0.000, 0.000, 0.000): 8 Pt at 2.70 Å, 2 Mg at 2.87 Å, 2 Ga at 2.88 Å
   Pt (0.250, 0.750, 0.500): 4 Mg at 2.70 Å, 4 Ga at 2.70 Å, 4 Pt at 2.87 Å